Crystal structure (calculated, machine-learned potential, ±0.6 kJ/mol per atom)

### Rb
Space group P6_3/mmc (No. 194), 4 atoms in the conventional cell
Cell: a = 4.954 Å, c = 16.202 Å
Rb ×2 at 0.0000 0.0000 0.0000
Rb ×2 at 0.3333 0.6667 0.7500
Volume 86.1 Å³ per formula unit, formation energy 0 kJ/mol